Crystal structure (calculated, ±0.7 kcal/mol per atom)

SrCoLaFeO6
Space group Cm (No. 8), 20 atoms in the conventional cell
Cell: a = 9.357 Å, b = 5.394 Å, c = 5.437 Å, β = 125.46 °
Sr ×2 at 0.2498 0.5000 0.2495; neighbours 12 O at 2.52–2.92 Å
La ×2 at 0.7503 0.5000 0.7522; neighbours 12 O at 2.48–2.96 Å
Fe ×2 at 0.5001 0.0000 0.5002; neighbours 6 O at 1.95 Å
Co ×2 at 0.9999 0.0000 0.9999; neighbours 6 O at 1.88 Å
O ×4 at 0.4776 0.2507 0.2190; neighbours 1 Co at 1.89 Å, 1 Fe at 1.96 Å, 2 La at 2.56–2.85 Å, 2 Sr at 2.61–2.80 Å
O ×4 at 0.5223 0.7431 0.7746; neighbours 1 Co at 1.89 Å, 1 Fe at 1.96 Å, 2 La at 2.57–2.84 Å, 2 Sr at 2.60–2.82 Å
O ×2 at 0.7545 0.0000 0.7181; neighbours 1 Co at 1.88 Å, 1 Fe at 1.95 Å, 2 Sr at 2.52–2.92 Å, 2 La at 2.71 Å
O ×2 at 0.2455 0.0000 0.2922; neighbours 1 Co at 1.89 Å, 1 Fe at 1.96 Å, 2 La at 2.48–2.96 Å, 2 Sr at 2.71 Å
Volume 111.8 Å³ per formula unit, formation energy -555 kcal/mol